Crystal structures of MgDy5 (calculated, machine-learned potential, ±0.9 kcal/mol)

1) R32, 175.8 Å³ per formula unit, energy above the lowest 1.0 kcal/mol; a = 6.031 Å, c = 16.745 Å
   Dy (0.339, 0.339, 0.500): 2 Mg at 3.43 Å, 10 Dy at 3.44–3.55 Å
   Dy (0.000, 0.000, 0.334): 9 Dy at 3.44–3.48 Å, 3 Mg at 3.48 Å
   Mg (0.667, 0.333, 0.333): 12 Dy at 3.43–3.48 Å
2) Amm2, 176.6 Å³ per formula unit, energy above the lowest 0.0 kcal/mol; a = 5.585 Å, b = 3.529 Å, c = 17.926 Å
   Dy (0.000, 0.500, 0.499): 12 Dy at 3.45–3.53 Å
   Dy (0.000, 0.000, 0.329): 10 Dy at 3.42–4.74 Å, 4 Mg at 3.43 Å
   Dy (0.000, 0.500, 0.166): 10 Dy at 3.42–3.53 Å, 2 Mg at 3.45 Å
   Dy (0.500, 0.000, 0.445): 10 Dy at 3.45–3.53 Å, 2 Mg at 3.47 Å
   Dy (0.500, 0.000, 0.116): 2 Mg at 3.41 Å, 12 Dy at 3.42–4.74 Å
   Mg (0.500, 0.500, 0.278): 10 Dy at 3.41–3.47 Å

* * *

Crystal structures of MgDy6Sb10O24 (±7 meV/atom)

a) P1, 650.5 Å³ per formula unit, energy above the lowest 0 meV/atom; a = 9.238 Å, b = 9.395 Å, c = 9.535 Å, α = 110.5 °, β = 109.2 °, γ = 106.9 °
   Dy: 7 to 8 O at 2.18–3.17 Å
   Mg: 4 O at 1.89–2.12 Å
   Sb: 2 to 4 O at 1.92–2.36 Å
   O: 1 to 2 Sb at 1.92–2.36 Å, 1 to 2 Dy at 2.18–3.17 Å, 0 to 1 Mg at 1.89–2.12 Å
b) Cm, 630.1 Å³ per formula unit, energy above the lowest 16 meV/atom; a = 10.739 Å, b = 15.062 Å, c = 9.440 Å, β = 124.4 °
   Dy: 8 O at 2.20–2.88 Å
   Mg: 3 O at 2.06–2.08 Å, 1 Sb at 2.58 Å
   Sb: 2 to 4 O at 1.92–2.39 Å, 0 to 1 Mg at 2.58 Å
   O: 1 to 2 Sb at 1.92–2.39 Å, 2 Dy at 2.20–2.88 Å, 0 to 1 Mg at 2.06–2.08 Å
c) R3m, 634.1 Å³ per formula unit, energy above the lowest 48 meV/atom; a = 15.163 Å, c = 9.551 Å
   Dy: 8 O at 2.23–2.67 Å
   Sb: 3 to 4 O at 1.95–2.25 Å
   O: 1 to 2 Sb at 1.95–2.25 Å, 2 Dy at 2.23–2.67 Å